## Relaxed crystal structures (computed, ±0.03 eV/atom)

### Sr2CeSbO6
Space group Pn-3 (No. 201), 40 atoms in the conventional cell
Cell: a = 8.410 Å
Sr ×2; neighbours 12 O at 2.97 Å
Sr ×6; neighbours 8 O at 2.53–3.05 Å
Ce ×4; neighbours 6 O at 2.32 Å
Sb ×4; neighbours 6 O at 1.98 Å
O ×24; neighbours 1 Sb at 1.98 Å, 1 Ce at 2.32 Å, 3 Sr at 2.53–3.05 Å
Volume 148.7 Å³ per formula unit, formation energy -2.925 eV/atom

---

### CuPtAsS2
Space group Cmc2_1 (No. 36), 20 atoms in the conventional cell
Cell: a = 3.746 Å, b = 15.720 Å, c = 5.841 Å
Cu ×4; neighbours 4 S at 2.25–2.29 Å
As ×4; neighbours 1 S at 2.26 Å, 3 Pt at 2.44 Å
Pt ×4; neighbours 3 S at 2.39–2.45 Å, 3 As at 2.44 Å
S ×4; neighbours 2 Cu at 2.25 Å, 2 Pt at 2.45 Å
S ×4; neighbours 1 As at 2.26 Å, 2 Cu at 2.29 Å, 1 Pt at 2.39 Å
Volume 86.0 Å³ per formula unit, formation energy -0.458 eV/atom

---

## Relaxed crystal structures (±0.05 eV per atom)

LiCoP2O7
Space group P1 (No. 1), 44 atoms in the conventional cell
Cell: a = 6.135 Å, b = 8.893 Å, c = 10.108 Å, α = 65.05 °, β = 85.56 °, γ = 73.44 °
Li ×1 at 0.4782 0.4969 0.0115; neighbours 5 O at 1.97–2.32 Å
Li ×1 at 0.6469 0.9231 0.6180; neighbours 4 O at 1.97–2.09 Å
Li ×1 at 0.9770 0.1595 0.5238; neighbours 5 O at 1.88–2.41 Å
Li ×1 at 0.0624 0.8468 0.4656; neighbours 4 O at 1.97–2.33 Å
Co ×1 at 0.2934 0.0988 0.7761; neighbours 6 O at 1.84–2.00 Å
Co ×1 at 0.3753 0.4768 0.7551; neighbours 6 O at 1.86–1.98 Å
Co ×1 at 0.7052 0.8972 0.2296; neighbours 6 O at 1.83–2.06 Å
Co ×1 at 0.6222 0.5161 0.2507; neighbours 6 O at 1.85–1.98 Å
P ×1 at 0.7044 0.8076 0.9634; neighbours 4 O at 1.49–1.59 Å
P ×1 at 0.5812 0.6908 0.4682; neighbours 4 O at 1.51–1.56 Å
P ×1 at 0.2933 0.1826 0.0453; neighbours 4 O at 1.50–1.59 Å
P ×1 at 0.1038 0.5665 0.2976; neighbours 4 O at 1.51–1.62 Å
P ×1 at 0.8920 0.1906 0.2119; neighbours 4 O at 1.50–1.60 Å
P ×1 at 0.0986 0.8021 0.7932; neighbours 4 O at 1.50–1.60 Å
P ×1 at 0.8944 0.4262 0.7075; neighbours 4 O at 1.51–1.61 Å
P ×1 at 0.4213 0.3018 0.5381; neighbours 4 O at 1.50–1.56 Å
O ×1 at 0.3696 0.1304 0.5717; neighbours 1 P at 1.54 Å, 1 Co at 2.00 Å, 2 Li at 2.03–2.41 Å
O ×1 at 0.6778 0.3417 0.1873; neighbours 1 P at 1.54 Å, 1 Co at 1.85 Å, 1 Li at 1.97 Å
O ×1 at 0.3750 0.6555 0.5543; neighbours 1 P at 1.51 Å, 1 Co at 1.98 Å, 1 Li at 2.12 Å
O ×1 at 0.4399 0.2876 0.6962; neighbours 1 P at 1.56 Å, 2 Co at 1.94–1.97 Å
O ×1 at 0.6873 0.4466 0.7959; neighbours 1 P at 1.51 Å, 1 Co at 1.91 Å
O ×1 at 0.9378 0.4839 0.2720; neighbours 1 P at 1.51 Å, 1 Co at 1.89 Å
O ×1 at 0.5601 0.7066 0.3105; neighbours 1 P at 1.55 Å, 2 Co at 1.96–1.98 Å
O ×1 at 0.8426 0.0715 0.1553; neighbours 1 P at 1.50 Å, 1 Co at 1.83 Å
O ×1 at 0.0592 0.5097 0.7330; neighbours 1 P at 1.51 Å, 1 Co at 1.89 Å
O ×1 at 0.9760 0.8854 0.6446; neighbours 1 P at 1.51 Å, 3 Li at 1.97–2.22 Å
O ×1 at 0.6254 0.3371 0.4512; neighbours 1 P at 1.50 Å, 1 Co at 1.98 Å, 1 Li at 2.24 Å
O ×1 at 0.0013 0.7415 0.3001; neighbours 1 P at 1.51 Å, 1 Co at 1.91 Å, 1 Li at 2.33 Å
O ×1 at 0.0627 0.2759 0.0964; neighbours 2 P at 1.59 Å
O ×1 at 0.9376 0.7134 0.9151; neighbours 2 P at 1.59 Å
O ×1 at 0.6410 0.8555 0.4437; neighbours 1 P at 1.53 Å, 1 Co at 2.06 Å, 1 Li at 2.09 Å
O ×1 at 0.3167 0.6562 0.8136; neighbours 1 P at 1.53 Å, 1 Co at 1.86 Å, 1 Li at 2.03 Å
O ×1 at 0.7936 0.5349 0.5414; neighbours 2 P at 1.56–1.61 Å
O ×1 at 0.3947 0.3307 0.9548; neighbours 1 P at 1.52 Å, 1 Co at 1.87 Å, 1 Li at 1.99 Å
O ×1 at 0.0015 0.2511 0.7049; neighbours 1 P at 1.52 Å, 1 Co at 1.89 Å, 1 Li at 2.33 Å
O ×1 at 0.2440 0.0911 0.9604; neighbours 1 P at 1.50 Å, 1 Co at 1.84 Å
O ×1 at 0.5769 0.9297 0.8166; neighbours 1 P at 1.53 Å, 1 Co at 1.89 Å, 1 Li at 2.04 Å
O ×1 at 0.9948 0.1005 0.3645; neighbours 1 P at 1.50 Å, 2 Li at 1.88–1.97 Å
O ×1 at 0.3106 0.5464 0.2087; neighbours 1 P at 1.51 Å, 1 Co at 1.91 Å, 1 Li at 2.32 Å
O ×1 at 0.4236 0.0580 0.1885; neighbours 1 P at 1.51 Å, 1 Co at 1.85 Å
O ×1 at 0.2048 0.4514 0.4641; neighbours 2 P at 1.55–1.62 Å
O ×1 at 0.1487 0.9277 0.8403; neighbours 1 P at 1.50 Å, 1 Co at 1.84 Å
O ×1 at 0.7492 0.9031 0.0449; neighbours 1 P at 1.49 Å, 1 Co at 1.85 Å
O ×1 at 0.5976 0.6636 0.0515; neighbours 1 P at 1.51 Å, 1 Co at 1.87 Å, 1 Li at 2.02 Å
Volume 119.7 Å³ per formula unit, formation energy -24.25 eV per formula unit

IrPS
Space group P2_13 (No. 198), 12 atoms in the conventional cell
Cell: a = 5.631 Å
P ×4 at 0.3880 0.6120 0.1120; neighbours 1 S at 2.17 Å, 3 Ir at 2.33 Å
Ir ×4 at 0.9950 0.0050 0.5050; neighbours 3 P at 2.33 Å, 3 S at 2.39 Å
S ×4 at 0.6104 0.3896 0.8896; neighbours 1 P at 2.17 Å, 3 Ir at 2.39 Å
Volume 44.6 Å³ per formula unit, formation energy -2.48 eV per formula unit
Same arrangement of atoms: NiAsSe, CuSeS, IrSbSe, PdSbSe

MnOF
Space group Pc (No. 7), 24 atoms in the conventional cell
Cell: a = 4.512 Å, b = 10.037 Å, c = 6.949 Å, β = 126.89 °
Mn ×2 at 0.1456 0.7502 0.1480; neighbours 2 O at 1.86–1.89 Å, 4 F at 1.93–2.07 Å
Mn ×2 at 0.9111 0.4892 0.8609; neighbours 3 O at 1.88–1.94 Å, 3 F at 1.95–2.13 Å
Mn ×2 at 0.1508 0.2466 0.1493; neighbours 4 O at 1.93–1.96 Å, 2 F at 2.19 Å
Mn ×2 at 0.8253 0.9883 0.8427; neighbours 3 O at 1.88–2.02 Å, 3 F at 1.95–2.09 Å
O ×2 at 0.3036 0.0759 0.1101; neighbours 3 Mn at 1.93–2.02 Å
O ×2 at 0.1444 0.3269 0.8912; neighbours 3 Mn at 1.86–1.95 Å
O ×2 at 0.0782 0.8300 0.8779; neighbours 3 Mn at 1.88–1.96 Å
O ×2 at 0.9344 0.5820 0.6247; neighbours 3 Mn at 1.91–1.94 Å
F ×2 at 0.3902 0.6007 0.1233; neighbours 3 Mn at 1.93–2.13 Å
F ×2 at 0.6763 0.3553 0.3855; neighbours 3 Mn at 1.95–2.20 Å
F ×2 at 0.6224 0.8518 0.3815; neighbours 3 Mn at 1.95–2.19 Å
F ×2 at 0.8177 0.1088 0.6051; neighbours 3 Mn at 1.94–2.09 Å
Volume 31.5 Å³ per formula unit, formation energy -6.95 eV per formula unit

CuLa3SnS7
Space group P6_3 (No. 173), 24 atoms in the conventional cell
Cell: a = 10.295 Å, c = 5.985 Å
La ×6 at 0.3565 0.1321 0.2545; neighbours 8 S at 2.85–3.24 Å
Cu ×2 at 0.0000 0.0000 0.2235; neighbours 3 S at 2.28 Å
Sn ×2 at 0.6667 0.3333 0.8317; neighbours 4 S at 2.34–2.39 Å
S ×2 at 0.6667 0.3333 0.4409; neighbours 1 Sn at 2.34 Å, 3 La at 3.02 Å
S ×6 at 0.1578 0.2527 0.2357; neighbours 1 Cu at 2.28 Å, 4 La at 2.85–3.24 Å
S ×6 at 0.9084 0.4846 0.9960; neighbours 1 Sn at 2.39 Å, 3 La at 2.94–3.08 Å
Volume 274.7 Å³ per formula unit, formation energy -21.56 eV per formula unit
Same arrangement of atoms: CuGd3SiSe7, CuSm3SnS7, CuLa3GeS7, CuNd3SiS7

TbPdSb
Space group P6_3mc (No. 186), 6 atoms in the conventional cell
Cell: a = 4.543 Å, c = 7.309 Å
Tb ×2 at 0.0000 0.0000 0.4872; neighbours 6 Pd at 2.93–3.53 Å, 6 Sb at 3.10–3.30 Å, 8 Tb at 3.65–4.54 Å
Sb ×2 at 0.3333 0.6667 0.2122; neighbours 4 Pd at 2.72–2.94 Å, 6 Tb at 3.10–3.30 Å
Pd ×2 at 0.3333 0.6667 0.8096; neighbours 4 Sb at 2.72–2.94 Å, 6 Tb at 2.93–3.53 Å
Volume 65.3 Å³ per formula unit, formation energy -3.71 eV per formula unit
Same arrangement of atoms: TmCuPb, DyCuPb, CeAuPb, CeCdTl

CaSnS3
Space group P2_1 (No. 4), 10 atoms in the conventional cell
Cell: a = 4.029 Å, b = 9.182 Å, c = 6.463 Å, β = 90.18 °
Ca ×2 at 0.9949 0.2369 0.5387; neighbours 6 S at 2.80–3.09 Å
Sn ×2 at 0.4974 0.0013 0.0038; neighbours 5 S at 2.39–2.54 Å
S ×2 at 0.4971 0.2475 0.8397; neighbours 2 Sn at 2.50–2.54 Å, 2 Ca at 2.80 Å
S ×2 at 0.9971 0.9503 0.7895; neighbours 2 Sn at 2.49 Å, 2 Ca at 2.89–3.09 Å
S ×2 at 0.5061 0.5640 0.6378; neighbours 1 Sn at 2.39 Å, 2 Ca at 2.81 Å
Volume 119.5 Å³ per formula unit, formation energy -5.88 eV per formula unit

Ba2PrBiO6
Space group Pn-3 (No. 201), 40 atoms in the conventional cell, origin choice 2
Cell: a = 8.698 Å
Ba ×2 at 0.2500 0.2500 0.2500; neighbours 12 O at 3.07 Å
Ba ×6 at 0.7500 0.7500 0.2500; neighbours 12 O at 2.78–3.37 Å
Pr ×4 at 0.0000 0.0000 0.0000; neighbours 6 O at 2.30 Å
Bi ×4 at 0.5000 0.5000 0.5000; neighbours 6 O at 2.09 Å
O ×24 at 0.9776 0.0252 0.2626; neighbours 1 Bi at 2.09 Å, 1 Pr at 2.30 Å, 4 Ba at 2.78–3.37 Å
Volume 164.5 Å³ per formula unit, formation energy -26.47 eV per formula unit
Same arrangement of atoms: Ba2SmNbO6, Ba2NdWO6, Ba2CeHfO6, Ba2LaSbO6

LiSr2Cd
Space group Fm-3m (No. 225), 16 atoms in the conventional cell
Cell: a = 8.147 Å
Sr ×8 at 0.7500 0.7500 0.2500; neighbours 4 Cd at 3.53 Å, 4 Li at 3.53 Å, 6 Sr at 4.07 Å
Li ×4 at 0.5000 0.5000 0.0000; neighbours 8 Sr at 3.53 Å
Cd ×4 at 0.0000 0.0000 0.5000; neighbours 8 Sr at 3.53 Å
Volume 135.2 Å³ per formula unit, formation energy -0.54 eV per formula unit
Same arrangement of atoms: Ba2AuBi, Ho2OsGa, LiYb2Ir, Ca2AuSb